Mixtures of solids and their lowest-energy products at 0 K (calculated, from a machine-learned potential)

Hf3N4 + Ce ⟶ CeN + 3 HfN   -45 ± 15 kcal/mol
4 AsI3 + 3 Hf ⟶ 4 As + 3 HfI4   -287 ± 9 kcal/mol
9 PtSe2 + 9 Mo ⟶ 2 MoPt2 + 7 MoSe2 + Pt5Se4   -236 ± 30 kcal/mol
9 Nd2Se3 + 4 USe3 ⟶ Nd10Se19 + 4 Nd2USe5   -51 ± 30 kcal/mol
La2O3 + 2 SiO2 ⟶ La2Si2O7   -46 ± 4 kcal/mol
ScI3 + Tb ⟶ Sc + TbI3   -19 ± 2 kcal/mol
2 TmBr3 + Ho ⟶ HoBr2 + 2 TmBr2   -43 ± 4 kcal/mol
RhI3 + AcI3: no products of lower energy found
4 Sb2Se3 + 15 Ce2Se3 ⟶ 8 Sb + 3 Ce10Se19   -37 ± 40 kcal/mol
Ce2O3 + EuO: no products of lower energy found